Crystal structures (calculated, machine-learned potential, ±0.05 eV/atom)

### Ho3Pd4Ge4
Space group Immm (No. 71), 22 atoms in the conventional cell
Cell: a = 4.119 Å, b = 7.006 Å, c = 13.749 Å
Ho ×4 at 0.5000 0.5000 0.1260; neighbours 8 Ge at 2.97–3.72 Å, 6 Pd at 3.02–3.07 Å, 5 Ho at 3.47–4.12 Å
Ho ×2 at 0.0000 0.5000 0.5000; neighbours 6 Ge at 3.00 Å, 8 Pd at 3.47 Å, 6 Ho at 3.91–4.12 Å
Ge ×4 at 0.0000 0.5000 0.2820; neighbours 6 Pd at 2.56 Å, 5 Ho at 2.97–3.72 Å
Ge ×4 at 0.5000 0.8126 0.5000; neighbours 2 Pd at 2.54 Å, 1 Ge at 2.63 Å, 6 Ho at 2.99 Å
Pd ×8 at 0.0000 0.2006 0.1754; neighbours 4 Ge at 2.54–2.56 Å, 3 Pd at 2.81–2.99 Å, 5 Ho at 3.02–3.47 Å
Volume 198.4 Å³ per formula unit, formation energy -1.012 eV/atom

---

### SrNb4O14
Space group P1 (No. 1), 19 atoms in the conventional cell
Cell: a = 7.334 Å, b = 7.338 Å, c = 7.386 Å, α = 62.22 °, β = 62.26 °, γ = 60.65 °
Sr ×1 at 0.4955 0.5021 0.5109; neighbours 8 O at 2.57–2.88 Å
Nb ×1 at 0.9731 0.0116 0.9881; neighbours 6 O at 1.81–2.13 Å
Nb ×1 at 0.5043 0.0258 0.4741; neighbours 6 O at 1.85–2.17 Å
Nb ×1 at 0.9762 0.5067 0.5366; neighbours 6 O at 1.85–2.16 Å
Nb ×1 at 0.0124 0.0199 0.4635; neighbours 6 O at 1.84–2.16 Å
O ×1 at 0.9345 0.3179 0.4345; neighbours 2 Nb at 1.90–2.05 Å, 1 Sr at 2.70 Å
O ×1 at 0.3077 0.9251 0.8056; neighbours 2 Nb at 2.11–2.17 Å
O ×1 at 0.3159 0.9211 0.4558; neighbours 2 Nb at 1.96 Å, 1 Sr at 2.59 Å
O ×1 at 0.9301 0.3138 0.8243; neighbours 2 Nb at 1.90 Å
O ×1 at 0.9577 0.9261 0.8040; neighbours 2 Nb at 1.81–2.16 Å
O ×1 at 0.3113 0.3108 0.4595; neighbours 2 Nb at 1.85–2.10 Å, 1 Sr at 2.60 Å
O ×1 at 0.0793 0.6852 0.5507; neighbours 2 Nb at 1.86–2.08 Å, 1 Sr at 2.59 Å
O ×1 at 0.6775 0.0635 0.1815; neighbours 2 Nb at 1.90–1.92 Å
O ×1 at 0.6938 0.0708 0.5538; neighbours 2 Nb at 1.94–1.99 Å, 1 Sr at 2.69 Å
O ×1 at 0.0690 0.6867 0.1995; neighbours 2 Nb at 2.13–2.16 Å
O ×1 at 0.0810 0.0372 0.1834; neighbours 2 Nb at 1.84–2.05 Å
O ×1 at 0.6865 0.6875 0.5542; neighbours 2 Nb at 1.85–2.10 Å, 1 Sr at 2.57 Å
O ×1 at 0.3464 0.3406 0.9720; neighbours 1 Sr at 2.87 Å
O ×1 at 0.6478 0.6476 0.0479; neighbours 1 Sr at 2.88 Å
Volume 291.7 Å³ per formula unit, formation energy -2.043 eV/atom

---

### Li3Ti2P3O12
Space group C2/c (No. 15), 80 atoms in the conventional cell
Cell: a = 14.730 Å, b = 8.765 Å, c = 8.394 Å, β = 121.90 °
Li ×8 at 0.1881 0.3797 0.3095; neighbours 4 O at 1.93–2.11 Å
Li ×4 at 0.0000 0.8575 0.7500; neighbours 4 O at 2.00–2.15 Å
Ti ×8 at 0.1090 0.7541 0.1417; neighbours 6 O at 1.91–2.08 Å
P ×8 at 0.6397 0.6163 0.0531; neighbours 4 O at 1.53 Å
P ×4 at 0.0000 0.5483 0.7500; neighbours 4 O at 1.52–1.56 Å
O ×8 at 0.6655 0.4449 0.0764; neighbours 1 P at 1.54 Å, 1 Li at 1.93 Å, 1 Ti at 2.07 Å
O ×8 at 0.8773 0.1621 0.6362; neighbours 1 P at 1.53 Å, 1 Ti at 1.91 Å
O ×8 at 0.9363 0.4571 0.8117; neighbours 1 P at 1.52 Å, 1 Ti at 2.07 Å, 1 Li at 2.11 Å
O ×8 at 0.7313 0.7041 0.2163; neighbours 1 P at 1.53 Å, 1 Li at 1.98 Å, 1 Ti at 2.05 Å
O ×8 at 0.0391 0.1535 0.0553; neighbours 1 P at 1.53 Å, 1 Li at 2.00 Å, 1 Ti at 2.08 Å
O ×8 at 0.9141 0.6568 0.5980; neighbours 1 P at 1.56 Å, 1 Ti at 2.04 Å, 2 Li at 2.05–2.15 Å
Volume 230.0 Å³ per formula unit, formation energy -2.782 eV/atom

---

### Na5Ga3TiP6O24
Space group P1 (No. 1), 117 atoms in the conventional cell
Cell: a = 8.580 Å, b = 8.580 Å, c = 21.334 Å, α = 89.82 °, β = 89.93 °, γ = 60.05 °
Na: neighbours 6 to 9 O at 2.28–3.02 Å
Ti: neighbours 6 O at 1.82–2.04 Å
Ga: neighbours 6 O at 1.85–2.09 Å
P: neighbours 4 O at 1.50–1.57 Å
O: neighbours 1 P at 1.50–1.57 Å, 0 to 1 Ga at 1.85–2.09 Å, 0 to 3 Na at 2.28–3.02 Å, 0 to 1 Ti at 1.82–2.04 Å
Volume 453.6 Å³ per formula unit, formation energy -2.576 eV/atom

---

### H9BrO4
Space group P2_1 (No. 4), 56 atoms in the conventional cell
Cell: a = 7.009 Å, b = 11.219 Å, c = 7.993 Å, β = 112.19 °
H ×2 at 0.1638 0.6848 0.5316; neighbours 1 O at 0.99 Å
H ×2 at 0.3167 0.7576 0.7155; neighbours 1 O at 1.01 Å
H ×2 at 0.3744 0.7482 0.5319; neighbours 1 O at 1.02 Å
H ×2 at 0.5292 0.8062 0.3720; neighbours 1 O at 0.98 Å
H ×2 at 0.5403 0.6660 0.4050; neighbours 1 O at 0.98 Å
H ×2 at 0.8106 0.7510 0.6436; neighbours 1 O at 0.97 Å
H ×2 at 0.9698 0.8483 0.7265; neighbours 1 O at 0.97 Å
H ×2 at 0.8913 0.7474 0.9361; neighbours 1 O at 0.99 Å
H ×2 at 0.8994 0.6839 0.1168; neighbours 1 O at 0.98 Å
H ×2 at 0.4141 0.8425 0.9815; neighbours 1 O at 0.97 Å
H ×2 at 0.5802 0.7578 0.9617; neighbours 1 O at 0.98 Å
H ×2 at 0.3242 0.5618 0.1497; neighbours 1 O at 0.97 Å
H ×2 at 0.3070 0.6534 0.9963; neighbours 1 O at 0.98 Å
H ×2 at 0.1049 0.5183 0.9108; neighbours 1 O at 1.05 Å
H ×2 at 0.8667 0.4647 0.8106; neighbours 1 O at 0.99 Å
H ×2 at 0.0608 0.3724 0.8661; neighbours 1 O at 1.01 Å
H ×2 at 0.5196 0.4894 0.4701; neighbours 1 O at 0.97 Å
H ×2 at 0.6696 0.5050 0.3675; neighbours 1 O at 0.98 Å
Br ×2 at 0.5519 0.4824 0.7850
Br ×2 at 0.9808 0.5468 0.3478
O ×2 at 0.2573 0.7540 0.5785; neighbours 3 H at 0.99–1.02 Å
O ×2 at 0.5459 0.7441 0.4622; neighbours 2 H at 0.98 Å
O ×2 at 0.9389 0.7659 0.7450; neighbours 2 H at 0.97 Å
O ×2 at 0.8480 0.7539 0.0400; neighbours 2 H at 0.98 Å
O ×2 at 0.4305 0.7695 0.9221; neighbours 2 H at 0.97 Å
O ×2 at 0.2277 0.5997 0.0412; neighbours 2 H at 0.97 Å
O ×2 at 0.0107 0.4552 0.8188; neighbours 3 H at 0.99–1.05 Å
O ×2 at 0.5268 0.5146 0.3564; neighbours 2 H at 0.97 Å
Volume 145.5 Å³ per formula unit, formation energy -1.023 eV/atom

---

### Mn2OF3
Space group Cmcm (No. 63), 24 atoms in the conventional cell
Cell: a = 6.827 Å, b = 6.702 Å, c = 6.156 Å
Mn ×4 at 0.5000 0.9638 0.7500; neighbours 1 O at 2.03 Å, 5 F at 2.11–2.13 Å
Mn ×4 at 0.5000 0.5000 0.0000; neighbours 2 O at 1.88 Å, 4 F at 1.99–2.12 Å
O ×4 at 0.5000 0.3396 0.2500; neighbours 3 Mn at 1.88–2.03 Å
F ×8 at 0.2082 0.5000 0.0000; neighbours 3 Mn at 1.99–2.11 Å
F ×4 at 0.5000 0.2819 0.7500; neighbours 3 Mn at 2.12 Å
Volume 70.4 Å³ per formula unit, formation energy -2.631 eV/atom

Crystal structures (±0.03 eV per atom)

Zn3Mn2Ta4O16
Space group P1 (No. 1), 25 atoms in the conventional cell
Cell: a = 5.114 Å, b = 5.833 Å, c = 9.899 Å, α = 74.32 °, β = 89.79 °, γ = 87.79 °
Ta ×1 at 0.2547 0.2817 0.7724; neighbours 6 O at 1.93–2.09 Å
Ta ×1 at 0.2300 0.0448 0.2355; neighbours 6 O at 1.87–2.16 Å
Ta ×1 at 0.7492 0.7230 0.2353; neighbours 6 O at 1.88–2.05 Å
Ta ×1 at 0.7595 0.9587 0.7593; neighbours 6 O at 1.86–2.23 Å
Mn ×1 at 0.2525 0.6518 0.9999; neighbours 6 O at 1.90–2.25 Å
Mn ×1 at 0.7436 0.3538 0.0038; neighbours 6 O at 1.90–2.32 Å
Zn ×1 at 0.2391 0.4345 0.4353; neighbours 4 O at 1.89–2.13 Å
Zn ×1 at 0.2747 0.8855 0.5518; neighbours 4 O at 1.98–2.01 Å
Zn ×1 at 0.7651 0.5507 0.5552; neighbours 4 O at 1.95–2.01 Å
O ×1 at 0.9192 0.2103 0.8687; neighbours 1 Mn at 1.96 Å, 2 Ta at 1.96–2.23 Å
O ×1 at 0.5609 0.0386 0.1331; neighbours 2 Ta at 1.97–2.05 Å, 1 Mn at 2.18 Å
O ×1 at 0.0814 0.8022 0.1262; neighbours 1 Mn at 1.90 Å, 2 Ta at 2.01–2.16 Å
O ×1 at 0.4342 0.9702 0.8672; neighbours 2 Ta at 1.98 Å, 1 Mn at 2.20 Å
O ×1 at 0.4201 0.4464 0.8920; neighbours 1 Ta at 1.93 Å, 2 Mn at 1.97 Å
O ×1 at 0.0572 0.3150 0.1111; neighbours 2 Mn at 1.90–2.25 Å, 1 Ta at 1.91 Å
O ×1 at 0.5764 0.5593 0.1069; neighbours 2 Mn at 1.95 Å, 1 Ta at 2.01 Å
O ×1 at 0.9437 0.7009 0.8863; neighbours 1 Ta at 1.90 Å, 2 Mn at 1.91–2.32 Å
O ×1 at 0.5665 0.2758 0.6515; neighbours 1 Zn at 1.95 Å, 2 Ta at 1.99–2.08 Å
O ×1 at 0.9271 0.9169 0.3414; neighbours 2 Ta at 1.93–1.98 Å
O ×1 at 0.6291 0.8015 0.6351; neighbours 1 Ta at 1.86 Å, 2 Zn at 1.95–1.98 Å
O ×1 at 0.8666 0.4601 0.3809; neighbours 1 Ta at 1.88 Å, 2 Zn at 1.97–2.00 Å
O ×1 at 0.3470 0.1553 0.3849; neighbours 1 Ta at 1.87 Å, 2 Zn at 1.89–1.99 Å
O ×1 at 0.1410 0.5541 0.6145; neighbours 1 Ta at 1.97 Å, 3 Zn at 2.01–2.13 Å
O ×1 at 0.0752 0.0814 0.6555; neighbours 2 Ta at 1.96–2.09 Å, 1 Zn at 1.98 Å
O ×1 at 0.4274 0.7195 0.3517; neighbours 1 Zn at 1.94 Å, 2 Ta at 2.00–2.15 Å
Volume 284.1 Å³ per formula unit, formation energy -63.57 eV per formula unit

K2NaNbF6
Space group P-1 (No. 2), 10 atoms in the conventional cell
Cell: a = 5.870 Å, b = 5.919 Å, c = 5.982 Å, α = 60.67 °, β = 61.64 °, γ = 89.90 °
K ×2 at 0.7494 0.2561 0.4992; neighbours 11 F at 2.67–3.42 Å
Na ×1 at 0.5000 0.5000 0.0000; neighbours 6 F at 2.24–2.26 Å
Nb ×1 at 0.0000 0.0000 0.0000; neighbours 6 F at 2.05–2.13 Å
F ×2 at 0.2434 0.2678 0.5144; neighbours 1 Nb at 2.13 Å, 1 Na at 2.26 Å, 4 K at 2.78–3.14 Å
F ×2 at 0.8277 0.7126 0.9837; neighbours 1 Nb at 2.05 Å, 1 Na at 2.24 Å, 4 K at 2.68–3.42 Å
F ×2 at 0.3081 0.8310 0.9776; neighbours 1 Nb at 2.05 Å, 1 Na at 2.24 Å, 3 K at 2.67–3.30 Å
Volume 152.0 Å³ per formula unit, formation energy -30.08 eV per formula unit